Lowest-energy products of mixtures of solids, 0 K (calculated)

9 ReO2 + 10 Er2O3 ⟶ Re + 4 Er5Re2O12
Formation energies (kcal/mol): ReO2 −106.7; Er2O3 −454.0; Re 0.0; Er5Re2O12 −1401.0.
ΔE = 1×(0.0) + 4×(−1401.0) − 9×(−106.7) − 10×(−454.0) ≈ −104 ± 18 kcal/mol

BaF2 + Cr: no products of lower energy found

AcN + CrN: no products of lower energy found

Tm2Te3 + TiTe2: no products of lower energy found

* * *

LaI3 + 3 Na = La + 3 NaI   -2.04 ± 0.14 eV
AlCl3 + PbCl2: no products of lower energy found
CF4 + 2 Ni = C + 2 NiF2   -3.70 ± 0.14 eV